## Relaxed crystal structures (computed, ±0.9 kcal/mol per atom)

Ca2TiO4
Space group I4/mmm (No. 139), 14 atoms in the conventional cell
Cell: a = 3.804 Å, c = 11.889 Å
Ca ×4; neighbours 9 O at 2.25–2.70 Å
Ti ×2; neighbours 6 O at 1.90–1.96 Å
O ×4; neighbours 2 Ti at 1.90 Å, 4 Ca at 2.58 Å
O ×4; neighbours 1 Ti at 1.96 Å, 5 Ca at 2.25–2.70 Å
Volume 86.0 Å³ per formula unit, formation energy -544 kcal/mol
Same arrangement of atoms: Ba2ZrO4, K2ZnF4, Sr2IrO4, Ca2GeO4

---

CaTi4O8
Space group Cm (No. 8), 26 atoms in the conventional cell
Cell: a = 13.868 Å, b = 2.995 Å, c = 9.303 Å, β = 129.91 °
Ca ×2; neighbours 7 O at 2.30–2.89 Å
Ti ×2; neighbours 6 O at 1.93–2.06 Å
Ti ×2; neighbours 6 O at 1.92–2.14 Å
Ti ×2; neighbours 6 O at 1.88–2.03 Å
Ti ×2; neighbours 6 O at 1.94–2.09 Å
O ×2; neighbours 3 Ti at 1.88–1.97 Å
O ×2; neighbours 3 Ti at 1.93–2.03 Å, 1 Ca at 2.69 Å
O ×2; neighbours 3 Ti at 1.94–2.00 Å, 1 Ca at 2.81 Å
O ×2; neighbours 3 Ti at 1.96–1.98 Å, 1 Ca at 2.89 Å
O ×2; neighbours 3 Ti at 1.94–1.99 Å
O ×2; neighbours 3 Ti at 2.01–2.14 Å, 2 Ca at 2.30 Å
O ×2; neighbours 3 Ti at 2.06–2.09 Å, 2 Ca at 2.33 Å
O ×2; neighbours 3 Ti at 1.92–1.99 Å
Volume 148.2 Å³ per formula unit, formation energy -952 kcal/mol

---

CaTiO2
Space group P1 (No. 1), 16 atoms in the conventional cell
Cell: a = 3.508 Å, b = 8.439 Å, c = 9.709 Å, α = 78.10 °, β = 79.62 °, γ = 89.87 °
Ca ×1; neighbours 5 O at 2.30–2.97 Å
Ca ×1; neighbours 4 O at 2.31–2.55 Å
Ca ×1; neighbours 2 O at 2.26 Å
Ca ×1; neighbours 6 O at 2.28–2.46 Å
Ti ×1; neighbours 4 O at 1.92–2.03 Å
Ti ×1; neighbours 5 O at 2.00–2.15 Å
Ti ×1; neighbours 3 O at 1.80–1.89 Å
Ti ×1; neighbours 5 O at 1.88–2.11 Å
O ×1; neighbours 2 Ti at 1.86–2.11 Å, 2 Ca at 2.31 Å
O ×1; neighbours 2 Ti at 1.88–1.92 Å, 1 Ca at 2.37 Å
O ×1; neighbours 3 Ti at 2.00–2.03 Å, 1 Ca at 2.45 Å
O ×1; neighbours 3 Ti at 1.92–2.01 Å, 1 Ca at 2.30 Å
O ×1; neighbours 2 Ti at 1.92–1.97 Å, 4 Ca at 2.51–2.97 Å
O ×1; neighbours 2 Ti at 1.89–2.15 Å, 2 Ca at 2.26 Å
O ×1; neighbours 1 Ti at 2.03 Å, 4 Ca at 2.35–2.46 Å
O ×1; neighbours 2 Ti at 1.80–2.06 Å, 2 Ca at 2.28 Å
Volume 69.1 Å³ per formula unit, formation energy -242 kcal/mol

---

CaTi2O4
Space group P1 (No. 1), 42 atoms in the conventional cell
Cell: a = 6.229 Å, b = 6.281 Å, c = 15.402 Å, α = 88.93 °, β = 89.17 °, γ = 60.50 °
Ca ×1; neighbours 4 O at 2.17–2.23 Å
Ca ×1; neighbours 4 O at 2.16–2.19 Å
Ca ×1; neighbours 6 O at 2.26–2.36 Å
Ca ×1; neighbours 4 O at 2.18–2.21 Å
Ca ×1; neighbours 4 O at 2.19–2.23 Å
Ca ×1; neighbours 4 O at 2.19–2.23 Å
Ti ×1; neighbours 6 O at 1.95–2.25 Å
Ti ×1; neighbours 6 O at 1.95–2.24 Å
Ti ×1; neighbours 6 O at 1.98–2.13 Å
Ti ×1; neighbours 6 O at 1.95–2.27 Å
Ti ×1; neighbours 6 O at 1.99–2.12 Å
Ti ×1; neighbours 6 O at 2.00–2.12 Å
Ti ×1; neighbours 6 O at 1.97–2.17 Å
Ti ×1; neighbours 6 O at 1.98–2.13 Å
Ti ×1; neighbours 6 O at 1.97–2.19 Å
Ti ×1; neighbours 6 O at 1.97–2.12 Å
Ti ×1; neighbours 6 O at 1.98–2.23 Å
Ti ×1; neighbours 4 O at 1.93–2.02 Å
O ×1; neighbours 2 Ti at 1.95–2.09 Å, 2 Ca at 2.17–2.27 Å
O ×1; neighbours 3 Ti at 2.07 Å, 1 Ca at 2.16 Å
O ×1; neighbours 2 Ti at 1.95–2.08 Å, 2 Ca at 2.18–2.26 Å
O ×1; neighbours 2 Ti at 1.95–2.07 Å, 2 Ca at 2.17–2.27 Å
O ×1; neighbours 3 Ti at 1.98–2.11 Å, 1 Ca at 2.19 Å
O ×1; neighbours 3 Ti at 1.98–2.12 Å, 1 Ca at 2.18 Å
O ×1; neighbours 3 Ti at 2.01–2.16 Å, 1 Ca at 2.21 Å
O ×1; neighbours 4 Ti at 1.95–2.27 Å
O ×1; neighbours 3 Ti at 1.99–2.10 Å, 1 Ca at 2.19 Å
O ×1; neighbours 3 Ti at 2.00–2.13 Å, 1 Ca at 2.21 Å
O ×1; neighbours 3 Ti at 1.99–2.12 Å, 1 Ca at 2.19 Å
O ×1; neighbours 3 Ti at 1.98–2.11 Å, 1 Ca at 2.19 Å
O ×1; neighbours 3 Ti at 2.00–2.12 Å, 1 Ca at 2.19 Å
O ×1; neighbours 3 Ti at 1.97–2.10 Å, 1 Ca at 2.18 Å
O ×1; neighbours 3 Ti at 1.97–2.12 Å, 1 Ca at 2.19 Å
O ×1; neighbours 3 Ti at 2.00–2.13 Å, 1 Ca at 2.23 Å
O ×1; neighbours 3 Ti at 1.99–2.10 Å, 1 Ca at 2.23 Å
O ×1; neighbours 3 Ti at 2.01–2.11 Å, 1 Ca at 2.19 Å
O ×1; neighbours 3 Ti at 2.00–2.11 Å, 1 Ca at 2.19 Å
O ×1; neighbours 3 Ti at 1.97–2.12 Å, 1 Ca at 2.19 Å
O ×1; neighbours 3 Ti at 2.01–2.23 Å, 1 Ca at 2.34 Å
O ×1; neighbours 3 Ti at 1.98–2.11 Å, 1 Ca at 2.23 Å
O ×1; neighbours 3 Ti at 1.93–2.20 Å, 1 Ca at 2.33 Å
O ×1; neighbours 3 Ti at 2.02–2.19 Å, 1 Ca at 2.36 Å
Volume 87.4 Å³ per formula unit, formation energy -507 kcal/mol

---

CaTi2UO7
Space group Ima2 (No. 46), 44 atoms in the conventional cell
Cell: a = 7.064 Å, b = 10.114 Å, c = 7.305 Å
Ca ×4; neighbours 8 O at 2.23–2.60 Å
U ×4; neighbours 8 O at 2.17–2.51 Å
Ti ×4; neighbours 6 O at 1.94–1.97 Å
Ti ×4; neighbours 6 O at 1.80–2.16 Å
O ×4; neighbours 2 U at 2.17 Å, 2 Ca at 2.23 Å
O ×4; neighbours 2 Ti at 1.94 Å, 2 U at 2.50–2.51 Å
O ×4; neighbours 2 Ti at 1.80–2.16 Å, 2 Ca at 2.50 Å
O ×8; neighbours 2 Ti at 1.96 Å, 1 U at 2.42 Å, 1 Ca at 2.60 Å
O ×8; neighbours 2 Ti at 1.95–1.98 Å, 1 U at 2.44 Å, 1 Ca at 2.55 Å
Volume 130.5 Å³ per formula unit, formation energy -881 kcal/mol

---

CaTi8U3O24
Space group P-1 (No. 2), 36 atoms in the conventional cell
Cell: a = 7.422 Å, b = 7.819 Å, c = 8.340 Å, α = 99.03 °, β = 111.96 °, γ = 94.68 °
Ca ×1; neighbours 8 O at 2.29–2.81 Å
U ×2; neighbours 8 O at 2.14–2.99 Å
U ×1; neighbours 8 O at 2.22–2.71 Å
Ti ×2; neighbours 6 O at 1.89–2.08 Å
Ti ×2; neighbours 6 O at 1.83–2.12 Å
Ti ×2; neighbours 6 O at 1.80–2.10 Å
Ti ×2; neighbours 6 O at 1.86–2.12 Å
O ×2; neighbours 3 Ti at 1.94–2.12 Å, 1 U at 2.71 Å
O ×2; neighbours 3 Ti at 1.89–2.06 Å, 1 U at 2.99 Å
O ×2; neighbours 3 Ti at 1.91–2.10 Å, 1 U at 2.85 Å
O ×2; neighbours 3 Ti at 1.91–2.08 Å, 1 Ca at 2.81 Å
O ×2; neighbours 2 Ti at 1.90–2.06 Å, 1 U at 2.18 Å
O ×2; neighbours 2 Ti at 1.86–2.07 Å, 1 U at 2.22 Å
O ×2; neighbours 2 Ti at 1.80–1.95 Å, 1 Ca at 2.29 Å
O ×2; neighbours 2 Ti at 1.87–2.12 Å, 1 U at 2.18 Å
O ×2; neighbours 1 Ti at 1.96 Å, 2 U at 2.18–2.34 Å
O ×2; neighbours 1 Ti at 1.83 Å, 1 U at 2.16 Å, 1 Ca at 2.40 Å
O ×2; neighbours 1 Ti at 1.92 Å, 2 U at 2.20–2.31 Å
O ×2; neighbours 1 Ti at 1.86 Å, 1 U at 2.14 Å, 1 Ca at 2.40 Å
Volume 438.1 Å³ per formula unit, formation energy -2823 kcal/mol

---

CaTi3V5O16
Space group P1 (No. 1), 25 atoms in the conventional cell
Cell: a = 5.816 Å, b = 5.902 Å, c = 10.440 Å, α = 89.80 °, β = 89.95 °, γ = 61.57 °
Ca ×1; neighbours 6 O at 2.25–2.47 Å
Ti ×1; neighbours 5 O at 1.68–2.12 Å
Ti ×1; neighbours 5 O at 1.66–2.15 Å
Ti ×1; neighbours 6 O at 1.80–2.13 Å, 1 V at 2.88 Å
V ×1; neighbours 6 O at 1.96–2.10 Å
V ×1; neighbours 5 O at 1.62–2.06 Å, 1 V at 2.86 Å
V ×1; neighbours 6 O at 1.64–2.28 Å, 1 V at 2.86 Å
V ×1; neighbours 6 O at 1.93–2.08 Å, 1 Ti at 2.88 Å
V ×1; neighbours 6 O at 1.73–2.10 Å
O ×1; neighbours 1 Ti at 1.91 Å, 2 V at 2.00–2.10 Å, 1 Ca at 2.45 Å
O ×1; neighbours 1 Ti at 1.68 Å, 1 Ca at 2.25 Å
O ×1; neighbours 2 Ti at 1.91–2.07 Å, 1 V at 1.93 Å
O ×1; neighbours 2 Ti at 1.93–1.98 Å, 1 V at 1.94 Å
O ×1; neighbours 2 V at 1.73–2.08 Å, 1 Ti at 2.13 Å
O ×1; neighbours 1 Ti at 1.92 Å, 2 V at 1.94–2.06 Å, 1 Ca at 2.42 Å
O ×1; neighbours 1 V at 1.62 Å, 1 Ca at 2.35 Å
O ×1; neighbours 1 Ti at 1.66 Å, 1 Ca at 2.27 Å
O ×1; neighbours 2 V at 1.94–2.06 Å, 2 Ti at 2.02–2.12 Å
O ×1; neighbours 3 V at 1.93–1.99 Å, 1 Ca at 2.47 Å
O ×1; neighbours 3 V at 1.96–2.28 Å, 1 Ti at 2.03 Å
O ×1; neighbours 3 V at 1.98–2.02 Å, 1 Ti at 2.07 Å
O ×1; neighbours 1 Ti at 1.80 Å, 2 V at 2.03–2.10 Å
O ×1; neighbours 2 Ti at 1.90–2.15 Å, 1 V at 1.90 Å
O ×1; neighbours 4 V at 1.96–2.09 Å
O ×1; neighbours 2 V at 1.64–2.05 Å
Volume 315.1 Å³ per formula unit, formation energy -1566 kcal/mol

---

Ca2TiWO6
Space group C2/m (No. 12), 20 atoms in the conventional cell
Cell: a = 9.427 Å, b = 5.471 Å, c = 5.493 Å, β = 125.55 °
Ca ×4; neighbours 12 O at 2.35–3.14 Å
Ti ×2; neighbours 6 O at 1.98 Å
W ×2; neighbours 6 O at 1.96 Å
O ×4; neighbours 1 W at 1.97 Å, 1 Ti at 1.98 Å, 4 Ca at 2.35–3.14 Å
O ×8; neighbours 1 W at 1.96 Å, 1 Ti at 1.98 Å, 4 Ca at 2.45–3.02 Å
Volume 115.2 Å³ per formula unit, formation energy -690 kcal/mol